# Lowest-energy products of mixtures of solids, 0 K (calculated, from a machine-learned potential)

BaSe + PtSe2: no products of lower energy found

PtF4 + 2 NaF → Na2PtF6
Formation energies (kcal/mol): PtF4 -144.5; NaF -137.7; Na2PtF6 -461.3.
ΔE = 1×(-461.3) − 1×(-144.5) − 2×(-137.7) ≈ -41 ± 1.5 kcal/mol

Rb2S + Bi2S3 → 2 RbBiS2
Formation energies (kcal/mol): Rb2S -83.8; Bi2S3 -34.4; RbBiS2 -73.7.
ΔE = 2×(-73.7) − 1×(-83.8) − 1×(-34.4) ≈ -29 ± 4 kcal/mol

TcS2 + Re: no products of lower energy found

---

BaSe + Sc2Se3: no products of lower energy found
GeO2 + 2 CaO = Ca2GeO4   -130 ± 11 kJ/mol

---

# Reaction energies between solids at 0 K

3 BaSe + 2 LaI3 -> 3 BaI2 + La2Se3   -2.17 ± 0.4 eV
6 KF + Sc2O3 -> 3 K2O + 2 ScF3   10.11 ± 0.3 eV

---

BaSe + TiSe2 → BaTiSe3   -3 ± 3 kcal/mol
3 Al2O3 + MgO → MgAl6O10   10 ± 7 kcal/mol
B2O3 + 2 CdO → Cd2B2O5   -15 ± 3 kcal/mol
Cr2Se3 + Pr2Se3 → 2 PrCrSe3   -7 ± 7 kcal/mol
SrO + 3 CaO → SrCa3O4   8 ± 3 kcal/mol
KCl + 2 EuCl3 → KEu2Cl7   -3 ± 1.7 kcal/mol
MoO3 + 3 SrO → Sr3MoO6   -22 ± 4 kcal/mol
5 P2O5 + Y2O3 → 2 YP5O14   -190 ± 15 kcal/mol
3 MnO2 + 2 CoO → Co2Mn3O8   -22 ± 5 kcal/mol
5 Si3N4 + 2 Mg3N2 → 3 Mg2Si5N8   -27 ± 30 kcal/mol